# Relaxed crystal structures (calculated, machine-learned potential, ±4 kJ/mol per atom)

LuSiO3
Space group Pm-3m (No. 221), 5 atoms in the conventional cell
Cell: a = 3.614 Å
Lu ×1 at 0.5000 0.5000 0.5000
Si ×1 at 0.0000 0.0000 0.0000
O ×3 at 0.0000 0.0000 0.5000
Volume 47.2 Å³ per formula unit, formation energy -1239 kJ/mol

SmLuO3
Space group Pnma (No. 62), 20 atoms in the conventional cell
Cell: a = 5.922 Å, b = 8.239 Å, c = 5.660 Å
Sm ×4 at 0.0564 0.2500 0.9816
Lu ×4 at 0.0000 0.0000 0.5000
O ×4 at 0.0663 0.7500 0.6365
O ×8 at 0.1924 0.5723 0.1890
Volume 69.0 Å³ per formula unit, formation energy -1849 kJ/mol

Sr3Lu2O12
Space group Ia-3d (No. 230), 136 atoms in the conventional cell
Cell: a = 14.334 Å
Sr ×24 at 0.1250 0.0000 0.2500
Lu ×16 at 0.0000 0.0000 0.0000
O ×96 at 0.6151 0.6833 0.7509
Volume 368.2 Å³ per formula unit, formation energy -2204 kJ/mol

SrLu2O4
Space group Pnma (No. 62), 28 atoms in the conventional cell
Cell: a = 9.928 Å, b = 3.326 Å, c = 11.710 Å
Sr ×4 at 0.7463 0.2500 0.6509
Lu ×4 at 0.5739 0.2500 0.8881
Lu ×4 at 0.5785 0.2500 0.3912
O ×4 at 0.5176 0.7500 0.2834
O ×4 at 0.5758 0.2500 0.0764
O ×4 at 0.6230 0.7500 0.5205
O ×4 at 0.7100 0.7500 0.8297
Volume 96.7 Å³ per formula unit, formation energy -2529 kJ/mol

Sr2LuTaO6
Space group P2_1/c (No. 14), 20 atoms in the conventional cell
Cell: a = 5.753 Å, b = 5.804 Å, c = 9.972 Å, β = 125.11 °
Sr ×4 at 0.7437 0.9677 0.2503
Lu ×2 at 0.0000 0.0000 0.0000
Ta ×2 at 0.5000 0.0000 0.5000
O ×4 at 0.8119 0.5192 0.2374
O ×4 at 0.3409 0.2751 0.5404
O ×4 at 0.7363 0.2015 0.4621
Volume 136.2 Å³ per formula unit, formation energy -3422 kJ/mol

Sr2LuUO6
Space group Fm-3m (No. 225), 40 atoms in the conventional cell
Cell: a = 8.541 Å
Sr ×8 at 0.7500 0.7500 0.7500
Lu ×4 at 0.0000 0.0000 0.5000
U ×4 at 0.0000 0.0000 0.0000
O ×24 at 0.7523 0.5000 0.5000
Volume 155.8 Å³ per formula unit, formation energy -3386 kJ/mol